## Relaxed crystal structures (calculated, ±0.03 eV/atom)

LiCuOF
Space group P4/mmm (No. 123), 4 atoms in the conventional cell
Cell: a = 2.758 Å, c = 4.875 Å
Li ×1 at 0.5000 0.5000 0.5000; neighbours 4 F at 1.95 Å, 2 O at 2.44 Å
Cu ×1 at 0.0000 0.0000 0.0000; neighbours 4 O at 1.95 Å
O ×1 at 0.5000 0.5000 0.0000; neighbours 4 Cu at 1.95 Å, 2 Li at 2.44 Å
F ×1 at 0.0000 0.0000 0.5000; neighbours 4 Li at 1.95 Å
Volume 37.1 Å³ per formula unit, formation energy -1.916 eV/atom

LiCuPO4F
Space group P-1 (No. 2), 16 atoms in the conventional cell
Cell: a = 4.691 Å, b = 5.248 Å, c = 8.393 Å, α = 83.08 °, β = 86.05 °, γ = 86.71 °
Li ×2 at 0.1095 0.9724 0.3638; neighbours 1 F at 1.76 Å, 3 O at 1.95–2.21 Å
Cu ×1 at 0.0000 0.0000 0.0000; neighbours 2 F at 1.85 Å, 2 O at 2.28 Å
Cu ×1 at 0.5000 0.5000 0.5000; neighbours 4 O at 1.92–1.97 Å
P ×2 at 0.6438 0.3147 0.8779; neighbours 3 O at 1.51–1.69 Å
O ×2 at 0.3076 0.3753 0.1193; neighbours 1 O at 1.47 Å, 1 P at 1.66 Å
O ×2 at 0.2254 0.2462 0.4893; neighbours 1 Cu at 1.92 Å, 2 Li at 2.00–2.21 Å
O ×2 at 0.3763 0.6977 0.3000; neighbours 1 P at 1.51 Å, 1 Li at 1.95 Å, 1 Cu at 1.97 Å
O ×2 at 0.7021 0.6670 0.0505; neighbours 1 O at 1.47 Å, 1 P at 1.69 Å, 1 Cu at 2.28 Å
F ×2 at 0.8766 0.0574 0.2080; neighbours 1 Li at 1.76 Å, 1 Cu at 1.85 Å
Volume 102.2 Å³ per formula unit, formation energy -1.147 eV/atom

LiCuPO4F
Space group P-1 (No. 2), 16 atoms in the conventional cell
Cell: a = 5.096 Å, b = 5.114 Å, c = 7.066 Å, α = 103.84 °, β = 108.77 °, γ = 98.33 °
Li ×2 at 0.4305 0.0843 0.8036; neighbours 1 F at 1.79 Å, 4 O at 1.98–2.33 Å
Cu ×1 at 0.0000 0.0000 0.0000; neighbours 2 F at 1.85 Å, 4 O at 1.94–1.97 Å
Cu ×1 at 0.5000 0.5000 0.5000; neighbours 4 O at 1.84 Å, 2 F at 2.21 Å
P ×2 at 0.8853 0.5429 0.2383; neighbours 4 O at 1.53–1.56 Å
O ×2 at 0.1729 0.3091 0.9303; neighbours 1 P at 1.53 Å, 1 Cu at 1.94 Å, 1 Li at 2.13 Å
O ×2 at 0.3206 0.3576 0.6537; neighbours 1 P at 1.56 Å, 1 Cu at 1.84 Å, 1 Li at 1.98 Å
O ×2 at 0.8056 0.3537 0.6057; neighbours 1 P at 1.53 Å, 1 Cu at 1.84 Å
O ×2 at 0.2091 0.7735 0.8646; neighbours 1 P at 1.54 Å, 1 Cu at 1.97 Å, 2 Li at 2.03–2.33 Å
F ×2 at 0.6861 0.9019 0.7518; neighbours 1 Li at 1.79 Å, 2 Cu at 1.85–2.21 Å
Volume 82.1 Å³ per formula unit, formation energy -1.966 eV/atom

LiCuSO4F
Space group C2/c (No. 15), 64 atoms in the conventional cell
Cell: a = 12.748 Å, b = 6.095 Å, c = 9.946 Å, β = 117.58 °
Li ×8 at 0.9556 0.2678 0.0060; neighbours 2 F at 1.87–2.14 Å, 4 O at 2.04–2.33 Å
Cu ×8 at 0.1427 0.6016 0.3347; neighbours 2 F at 1.89–2.33 Å, 3 O at 1.94 Å
S ×8 at 0.3287 0.5903 0.2055; neighbours 4 O at 1.45–1.48 Å
O ×8 at 0.2097 0.6261 0.1940; neighbours 1 S at 1.48 Å, 1 Cu at 1.95 Å, 1 Li at 2.22 Å
O ×8 at 0.8597 0.2835 0.1413; neighbours 1 S at 1.48 Å, 1 Cu at 1.96 Å, 1 Li at 2.20 Å
O ×8 at 0.1795 0.9060 0.3959; neighbours 1 S at 1.48 Å, 1 Cu at 1.94 Å
O ×8 at 0.4161 0.5506 0.3608; neighbours 1 S at 1.45 Å, 2 Li at 2.04–2.33 Å
F ×8 at 0.0259 0.5907 0.4007; neighbours 2 Li at 1.87–2.14 Å, 2 Cu at 1.89–2.33 Å
Volume 85.6 Å³ per formula unit, formation energy -1.808 eV/atom

Li2CuSbF6
Space group Fm-3m (No. 225), 40 atoms in the conventional cell
Cell: a = 8.599 Å
Li ×8 at 0.7500 0.2500 0.7500
Cu ×4 at 0.5000 0.5000 0.5000; neighbours 6 F at 2.15 Å
Sb ×4 at 0.0000 0.0000 0.0000; neighbours 6 F at 2.15 Å
F ×24 at 0.5000 0.0000 0.7499; neighbours 1 Sb at 2.15 Å, 1 Cu at 2.15 Å
Volume 159.0 Å³ per formula unit, formation energy -1.984 eV/atom

Li2CuScF6
Space group Fm-3m (No. 225), 40 atoms in the conventional cell
Cell: a = 8.251 Å
Li ×8 at 0.7500 0.2500 0.2500
Sc ×4 at 0.0000 0.0000 0.0000; neighbours 6 F at 1.98 Å
Cu ×4 at 0.5000 0.5000 0.5000; neighbours 6 F at 2.14 Å
F ×24 at 0.2402 0.0000 0.0000; neighbours 1 Sc at 1.98 Å, 1 Cu at 2.14 Å
Volume 140.4 Å³ per formula unit, formation energy -2.872 eV/atom